## Solid-state reactions, energies at 0 K (computed, from a machine-learned potential)

2 TiO2 + Na2O ⟶ Na2Ti2O5   -39 ± 3 kcal/mol
5 Fe2O3 + Rb2O ⟶ 2 RbFe5O8   -15 ± 11 kcal/mol

* * *

## Crystal structures (±0.7 kcal/mol per atom)

CaCuO2
Space group P4/mmm (No. 123), 4 atoms in the conventional cell
Cell: a = 3.834 Å, c = 3.155 Å
Ca ×1; neighbours 8 O at 2.48 Å
Cu ×1; neighbours 4 O at 1.92 Å
O ×2; neighbours 2 Cu at 1.92 Å, 4 Ca at 2.48 Å
Volume 46.4 Å³ per formula unit, formation energy −188 kcal/mol

---

SrAu2O4
Space group I4_1/a (No. 88), 28 atoms in the conventional cell
Cell: a = 6.156 Å, c = 10.119 Å
Sr ×4; neighbours 8 O at 2.59 Å
Au ×8; neighbours 4 O at 1.99 Å
O ×16; neighbours 2 Au at 1.99 Å, 2 Sr at 2.59 Å
Volume 95.9 Å³ per formula unit, formation energy −197 kcal/mol

---

MnWO4
Space group C2 (No. 5), 12 atoms in the conventional cell
Cell: a = 5.506 Å, b = 5.499 Å, c = 5.847 Å, β = 115.98 °
Mn ×2; neighbours 6 O at 2.09–2.52 Å
W ×2; neighbours 6 O at 1.79–2.12 Å
O ×4; neighbours 1 W at 1.87 Å, 2 Mn at 2.09–2.11 Å
O ×4; neighbours 2 W at 1.79–2.12 Å, 1 Mn at 2.52 Å
Volume 79.6 Å³ per formula unit, formation energy −301 kcal/mol

---

Li4CoMn3O8
Space group P-1 (No. 2), 16 atoms in the conventional cell
Cell: a = 2.956 Å, b = 4.957 Å, c = 9.604 Å, α = 86.67 °, β = 84.91 °, γ = 86.13 °
Li ×2; neighbours 6 O at 2.04–2.23 Å
Li ×2; neighbours 6 O at 2.05–2.48 Å
Mn ×2; neighbours 6 O at 1.91–2.24 Å, 2 Mn at 2.79 Å
Mn ×1; neighbours 6 O at 1.90–2.22 Å
Co ×1; neighbours 6 O at 1.93–1.96 Å
O ×2; neighbours 2 Co at 1.94–1.96 Å, 1 Mn at 1.95 Å, 3 Li at 2.04–2.48 Å
O ×2; neighbours 3 Mn at 1.91–2.23 Å, 3 Li at 2.09–2.23 Å
O ×2; neighbours 2 Mn at 1.90–2.22 Å, 1 Co at 1.93 Å, 3 Li at 2.06–2.09 Å
O ×2; neighbours 3 Mn at 1.92–2.24 Å, 3 Li at 2.08–2.13 Å
Volume 139.7 Å³ per formula unit, formation energy −764 kcal/mol

* * *

## Ternary oxides from Fe2O3 and oxides of the alkali metals (±0.18 eV)

- Li: reaction 2 Li2O + Fe2O3 -> Li4Fe2O5, reaction energy per formula unit formed -0.60 eV
- Na: reaction 2 Na2O + Fe2O3 -> Na4Fe2O5, reaction energy per formula unit formed -1.95 eV
- K: reaction 2 K2O + Fe2O3 -> K4Fe2O5, reaction energy per formula unit formed -3.09 eV
- Rb: reaction 2 Rb2O + Fe2O3 -> Rb4Fe2O5, reaction energy per formula unit formed -3.18 eV
- Cs: reaction 2 Cs2O + Fe2O3 -> Cs4Fe2O5, reaction energy per formula unit formed -3.01 eV

* * *

## Average voltages against Li, lowest structures at 0 K

| composition without Li | step | Li per unit of it | voltage against Li metal (V) | ± (V) |
| --- | --- | --- | --- | --- |
| Cr6P7O24 | Cr6P7O24 to LiCr6P7O24 | 0 to 1 | 2.24 | 0.3 |
| CsMnHP3O10 | CsMnHP3O10 to CsLiMnHP3O10 | 0 to 1 | 3.29 | 0.17 |
| Cs2MnO4 | Cs2MnO4 to Cs2LiMnO4 | 0 to 1 | 3.08 | 0.13 |
| CuCO3 | CuCO3 to LiCuCO3 | 0 to 1 | 3.45 | 0.13 |
| CuCr3O8 | CuCr3O8 to Li4CuCr3O8 | 0 to 4 | 3.50 | 0.12 |
| CuFe2V3O12 | LiCuFe2V3O12 to Li3Cu2Fe4V6O24 | 1 to 1.5 | 2.60 | 0.3 |